Relaxed crystal structures (calculated, machine-learned potential, ±0.03 eV per atom)

Na6Ga2Nb6Si9S3O48
Space group P1 (No. 1), 222 atoms in the conventional cell
Cell: a = 8.775 Å, b = 15.169 Å, c = 22.007 Å, α = 90.20 °, β = 90.06 °, γ = 90.03 °
Na: neighbours 6 to 9 O at 2.25–3.03 Å
Nb: neighbours 6 O at 1.83–2.28 Å
Ga: neighbours 4 to 6 O at 1.80–2.30 Å
Si: neighbours 4 O at 1.56–1.68 Å
S: neighbours 4 O at 1.44–1.52 Å
O: neighbours 0 to 1 Si at 1.56–1.68 Å, 0 to 1 Nb at 1.83–2.28 Å, 0 to 1 S at 1.44–1.52 Å, 0 to 1 Ga at 1.80–2.30 Å, 0 to 3 Na at 2.25–3.03 Å
Volume 976.4 Å³ per formula unit, formation energy -193.49 eV per formula unit

FeF3
Space group Fd-3m (No. 227), 64 atoms in the conventional cell, origin choice 2
Cell: a = 10.278 Å
Fe ×16 at 0.7500 0.7500 0.5000
F ×48 at 0.6890 0.8750 0.3750
Volume 67.8 Å³ per formula unit, formation energy -10.22 eV per formula unit

BiO2
Space group Cm (No. 8), 24 atoms in the conventional cell
Cell: a = 13.995 Å, b = 3.368 Å, c = 10.480 Å, β = 120.78 °
Bi ×2 at 0.1351 0.0000 0.8273
Bi ×2 at 0.8543 0.5000 0.5091
Bi ×2 at 0.1394 0.5000 0.5106
Bi ×2 at 0.8349 0.0000 0.1627
O ×2 at 0.9443 0.5000 0.2130
O ×2 at 0.1899 0.0000 0.6739
O ×2 at 0.8776 0.0000 0.3920
O ×2 at 0.0190 0.5000 0.6476
O ×2 at 0.2574 0.5000 0.9292
O ×2 at 0.8295 0.0000 0.6157
O ×2 at 0.7292 0.5000 0.1251
O ×2 at 0.1870 0.0000 0.3939
Volume 53.0 Å³ per formula unit, formation energy -2.51 eV per formula unit

Relaxed crystal structures (±3 kJ/mol per atom)

### Rb2MnBr4
Space group I4/mmm (No. 139), 14 atoms in the conventional cell
Cell: a = 5.288 Å, c = 16.796 Å
Rb ×4 at 0.5000 0.5000 0.8593; neighbours 9 Br at 3.36–3.75 Å
Mn ×2 at 0.0000 0.0000 0.0000; neighbours 6 Br at 2.64–2.68 Å
Br ×4 at 0.5000 0.5000 0.6593; neighbours 1 Mn at 2.68 Å, 5 Rb at 3.36–3.75 Å
Br ×4 at 0.5000 0.0000 0.5000; neighbours 2 Mn at 2.64 Å, 4 Rb at 3.55 Å
Volume 234.8 Å³ per formula unit, formation energy -1169 kJ/mol
Same arrangement of atoms: Ba2SnO4, NiEu2O4, Ca2TiO4, MgLa2O4

---

### Ni2GeO4
Space group Fd-3m (No. 227), 56 atoms in the conventional cell, origin choice 2
Cell: a = 8.194 Å
Ni ×16 at 0.7500 0.7500 0.5000; neighbours 6 O at 2.05 Å
Ge ×8 at 0.6250 0.1250 0.6250; neighbours 4 O at 1.77 Å
O ×32 at 0.2502 0.7502 0.2502; neighbours 1 Ge at 1.77 Å, 3 Ni at 2.05 Å
Volume 68.8 Å³ per formula unit, formation energy -1113 kJ/mol
Same arrangement of atoms: AlFe2O4, MgY2S4, MgSc2O4, ZnY2Se4